Relaxed crystal structures (computed, ±3 kJ/mol per atom)

### CoI2O6
Space group P2_1/c (No. 14), 36 atoms in the conventional cell
Cell: a = 6.659 Å, b = 10.669 Å, c = 7.814 Å, β = 108.96 °
Co ×4 at 0.1553 0.9025 0.4541; neighbours 6 O at 2.05–2.12 Å
I ×4 at 0.3562 0.2013 0.6415; neighbours 3 O at 1.78–1.83 Å
I ×4 at 0.8013 0.0742 0.0888; neighbours 3 O at 1.81 Å
O ×4 at 0.1493 0.0921 0.5155; neighbours 1 I at 1.83 Å, 2 Co at 2.08–2.12 Å
O ×4 at 0.3104 0.8860 0.7344; neighbours 1 I at 1.82 Å, 1 Co at 2.10 Å
O ×4 at 0.4252 0.6169 0.8854; neighbours 1 I at 1.78 Å, 1 Co at 2.05 Å
O ×4 at 0.3875 0.1550 0.8723; neighbours 1 I at 1.82 Å
O ×4 at 0.0575 0.7195 0.4083; neighbours 1 I at 1.81 Å, 1 Co at 2.05 Å
O ×4 at 0.9708 0.4745 0.3089; neighbours 1 I at 1.81 Å, 1 Co at 2.10 Å
Volume 131.2 Å³ per formula unit, formation energy -494 kJ/mol

### CoI2O8
Space group P-1 (No. 2), 22 atoms in the conventional cell
Cell: a = 4.712 Å, b = 6.624 Å, c = 9.850 Å, α = 81.79 °, β = 86.81 °, γ = 89.70 °
Co ×1 at 0.0000 0.0000 0.0000; neighbours 6 O at 1.72–1.91 Å
Co ×1 at 0.0000 0.0000 0.5000; neighbours 6 O at 1.70–1.92 Å
I ×2 at 0.6252 0.2309 0.7379; neighbours 3 O at 1.77–1.88 Å
I ×2 at 0.0821 0.6971 0.7759; neighbours 3 O at 1.78–1.85 Å
O ×2 at 0.8628 0.2289 0.8812; neighbours 1 I at 1.85 Å, 1 Co at 1.91 Å
O ×2 at 0.7623 0.0005 0.6644; neighbours 1 I at 1.88 Å, 1 Co at 1.92 Å
O ×2 at 0.8181 0.4296 0.6330; neighbours 1 I at 1.77 Å
O ×2 at 0.2751 0.1585 0.0238; neighbours 1 Co at 1.72 Å
O ×2 at 0.2198 0.9175 0.8494; neighbours 1 I at 1.85 Å, 1 Co at 1.90 Å
O ×2 at 0.2169 0.7894 0.5992; neighbours 1 I at 1.84 Å, 1 Co at 1.91 Å
O ×2 at 0.3702 0.5298 0.8200; neighbours 1 I at 1.78 Å
O ×2 at 0.2248 0.1766 0.5453; neighbours 1 Co at 1.70 Å
Volume 151.9 Å³ per formula unit, formation energy -165 kJ/mol

### CoI2O6
Space group P3 (No. 143), 36 atoms in the conventional cell
Cell: a = 11.026 Å, c = 4.893 Å
Co ×3 at 0.0039 0.5092 0.0671; neighbours 6 O at 2.06–2.13 Å
Co ×1 at 0.0000 0.0000 0.5700; neighbours 6 O at 2.09 Å
I ×3 at 0.1657 0.8471 0.0021; neighbours 3 O at 1.81 Å
I ×1 at 0.3333 0.6667 0.4720; neighbours 3 O at 1.81 Å
I ×3 at 0.3459 0.1679 0.4922; neighbours 3 O at 1.81 Å
I ×1 at 0.6667 0.3333 0.0090; neighbours 3 O at 1.82 Å
O ×3 at 0.1460 0.9695 0.7846; neighbours 1 I at 1.81 Å, 1 Co at 2.09 Å
O ×3 at 0.0438 0.6843 0.8339; neighbours 1 I at 1.81 Å, 1 Co at 2.09 Å
O ×3 at 0.1814 0.6531 0.3002; neighbours 1 I at 1.81 Å, 1 Co at 2.13 Å
O ×3 at 0.3260 0.8701 0.8493; neighbours 1 I at 1.82 Å, 1 Co at 2.06 Å
O ×3 at 0.1794 0.1279 0.3407; neighbours 1 I at 1.82 Å, 1 Co at 2.09 Å
O ×3 at 0.4588 0.3202 0.2888; neighbours 1 I at 1.81 Å, 1 Co at 2.08 Å
O ×3 at 0.3709 0.0414 0.3018; neighbours 1 I at 1.81 Å, 1 Co at 2.12 Å
O ×3 at 0.6161 0.4446 0.8254; neighbours 1 I at 1.82 Å, 1 Co at 2.09 Å
Volume 128.8 Å³ per formula unit, formation energy -511 kJ/mol